Crystal structure (calculated, machine-learned potential, ±0.7 kcal/mol per atom)

### V4As2O13
Space group P1 (No. 1), 19 atoms in the conventional cell
Cell: a = 4.918 Å, b = 4.959 Å, c = 8.772 Å, α = 89.91 °, β = 79.36 °, γ = 80.76 °
V ×1 at 0.8950 0.2023 0.3572
V ×1 at 0.5640 0.7669 0.3025
V ×1 at 0.7402 0.9546 0.6830
V ×1 at 0.4508 0.4512 0.9421
As ×1 at 0.2439 0.4351 0.5879
As ×1 at 0.0004 0.9981 0.9996
O ×1 at 0.9419 0.4928 0.2734
O ×1 at 0.2488 0.9501 0.3165
O ×1 at 0.6933 0.9239 0.4704
O ×1 at 0.6026 0.7179 0.7856
O ×1 at 0.5349 0.5682 0.0982
O ×1 at 0.4133 0.2697 0.7202
O ×1 at 0.8097 0.1597 0.8729
O ×1 at 0.0844 0.6671 0.9520
O ×1 at 0.7841 0.0237 0.1786
O ×1 at 0.9752 0.2748 0.5634
O ×1 at 0.1252 0.7601 0.6376
O ×1 at 0.4789 0.4341 0.4187
O ×1 at 0.2733 0.1423 0.0190
Volume 207.5 Å³ per formula unit, formation energy -930 kcal/mol


Crystal structures (±0.03 eV/atom)

ZnVAs2O7
Space group P2_1/c (No. 14), 44 atoms in the conventional cell
Cell: a = 7.882 Å, b = 7.851 Å, c = 10.711 Å, β = 122.78 °
V ×4 at 0.3050 0.9402 0.7106; neighbours 5 O at 1.63–2.04 Å
Zn ×4 at 0.7610 0.0482 0.8967; neighbours 5 O at 1.96–2.20 Å
As ×4 at 0.9648 0.7914 0.7666; neighbours 4 O at 1.66–1.72 Å
As ×4 at 0.5510 0.6946 0.9706; neighbours 3 O at 1.75–1.84 Å
O ×4 at 0.2403 0.6953 0.0762; neighbours 1 V at 1.63 Å, 1 Zn at 2.04 Å
O ×4 at 0.8589 0.6187 0.7866; neighbours 1 As at 1.67 Å, 1 V at 1.92 Å
O ×4 at 0.9717 0.9491 0.8754; neighbours 1 As at 1.68 Å, 2 Zn at 1.96–2.20 Å
O ×4 at 0.8257 0.8399 0.5808; neighbours 2 As at 1.72–1.84 Å
O ×4 at 0.5122 0.9195 0.3165; neighbours 1 As at 1.75 Å, 1 V at 1.96 Å, 1 Zn at 2.14 Å
O ×4 at 0.1971 0.7221 0.3009; neighbours 1 As at 1.66 Å, 1 V at 2.04 Å
O ×4 at 0.5553 0.6011 0.3959; neighbours 1 As at 1.80 Å, 1 V at 1.92 Å, 1 Zn at 2.00 Å
Volume 139.3 Å³ per formula unit, formation energy -1.766 eV/atom

W2As2O11
Space group Pnma (No. 62), 60 atoms in the conventional cell
Cell: a = 16.025 Å, b = 6.430 Å, c = 8.039 Å
As ×4 at 0.9111 0.2500 0.4043; neighbours 4 O at 1.65–1.68 Å
As ×4 at 0.2472 0.2500 0.5113; neighbours 4 O at 1.63–1.68 Å
W ×4 at 0.5583 0.2500 0.7577; neighbours 6 O at 1.69–2.13 Å
W ×4 at 0.6929 0.2500 0.3977; neighbours 6 O at 1.69–2.17 Å
O ×8 at 0.4322 0.0481 0.2221; neighbours 1 As at 1.68 Å, 1 W at 1.93 Å
O ×8 at 0.2975 0.0486 0.5993; neighbours 1 As at 1.68 Å, 1 W at 1.93 Å
O ×4 at 0.6465 0.2500 0.9563; neighbours 1 As at 1.63 Å, 1 W at 2.13 Å
O ×4 at 0.3188 0.2500 0.0046; neighbours 1 As at 1.65 Å, 1 W at 2.17 Å
O ×4 at 0.2667 0.2500 0.3067; neighbours 1 As at 1.67 Å, 1 W at 2.03 Å
O ×4 at 0.1017 0.2500 0.2077; neighbours 1 W at 1.69 Å
O ×4 at 0.1552 0.2500 0.8825; neighbours 2 W at 1.87–1.92 Å
O ×4 at 0.4873 0.2500 0.6019; neighbours 1 W at 1.69 Å
O ×4 at 0.4830 0.2500 0.9452; neighbours 1 As at 1.67 Å, 1 W at 1.93 Å
Volume 207.1 Å³ per formula unit, formation energy -1.788 eV/atom

WAs2O7
Space group P-1 (No. 2), 40 atoms in the conventional cell
Cell: a = 7.535 Å, b = 7.878 Å, c = 9.876 Å, α = 99.67 °, β = 96.65 °, γ = 94.83 °
As ×2 at 0.4302 0.6844 0.7422; neighbours 4 O at 1.67–1.70 Å
As ×2 at 0.5095 0.1765 0.7337; neighbours 4 O at 1.67–1.70 Å
As ×2 at 0.2260 0.8029 0.9938; neighbours 3 O at 1.73–1.86 Å
As ×2 at 0.7950 0.2807 0.5566; neighbours 3 O at 1.76–1.90 Å
W ×2 at 0.7901 0.8608 0.6307; neighbours 5 O at 1.70–2.10 Å
W ×2 at 0.1899 0.3688 0.8641; neighbours 5 O at 1.70–2.03 Å
O ×2 at 0.7424 0.6707 0.9749; neighbours 1 W at 1.70 Å
O ×2 at 0.1309 0.2859 0.4935; neighbours 1 W at 1.73 Å
O ×2 at 0.3800 0.4834 0.7700; neighbours 1 As at 1.67 Å, 1 W at 2.03 Å
O ×2 at 0.5732 0.9773 0.7079; neighbours 1 As at 1.67 Å, 1 W at 2.10 Å
O ×2 at 0.4129 0.8256 0.8888; neighbours 2 As at 1.70–1.86 Å
O ×2 at 0.5528 0.2607 0.5918; neighbours 2 As at 1.70–1.90 Å
O ×2 at 0.2633 0.7250 0.6256; neighbours 2 As at 1.69–1.79 Å
O ×2 at 0.6312 0.2914 0.8809; neighbours 2 As at 1.70–1.84 Å
O ×2 at 0.1892 0.9428 0.4582; neighbours 1 As at 1.76 Å, 1 W at 1.91 Å
O ×2 at 0.8729 0.3978 0.0951; neighbours 1 As at 1.73 Å, 1 W at 1.93 Å
O ×2 at 0.7072 0.8320 0.2450; neighbours 1 As at 1.67 Å, 1 W at 2.02 Å
O ×2 at 0.3726 0.3276 0.3198; neighbours 1 As at 1.67 Å, 1 W at 2.01 Å
O ×2 at 0.0273 0.7308 0.1858; neighbours 1 W at 1.73 Å
O ×2 at 0.0446 0.0999 0.2318; neighbours 1 W at 1.70 Å
Volume 142.7 Å³ per formula unit, formation energy -1.640 eV/atom